## Median bond lengths in relaxed crystals (computed)

- Ca(II)–S: neighbours 6, average length, median 2.83 Å, average length, middle 80% 2.79–2.92 Å, crystals 5, example Sr3CaS4
- Ca(II)–S: neighbours 8, average length, median 3.00 Å, average length, middle 80% 2.92–3.04 Å, crystals 7, example CaAl2S4


## Solid-state reactions, energies at 0 K

3 CaS + 2 YI3 ⟶ 3 CaI2 + Y2S3   -99 ± 30 kJ/mol
Ga2S3 + 2 LuF3 ⟶ 2 GaF3 + Lu2S3   387 ± 30 kJ/mol
2 NdN + Lu2Te3 ⟶ Nd2Te3 + 2 LuN   -234 ± 30 kJ/mol
BeTe + BaSe ⟶ BeSe + BaTe   -39 ± 12 kJ/mol
Mg3N2 + La2Te3 ⟶ 3 MgTe + 2 LaN   153 ± 30 kJ/mol
6 NaBr + Gd2Se3 ⟶ 3 Na2Se + 2 GdBr3   452 ± 50 kJ/mol
BeBr2 + CaS ⟶ BeS + CaBr2   -100 ± 11 kJ/mol
Y2S3 + 2 LuBr3 ⟶ 2 YBr3 + Lu2S3   -84 ± 30 kJ/mol
2 NaI + ZnF2 ⟶ 2 NaF + ZnI2   -17 ± 5 kJ/mol
CaTe + CdO ⟶ CaO + CdTe   -115 ± 12 kJ/mol


## Mixtures of solids and their lowest-energy products at 0 K

CaS + La: no products of lower energy found

DyN + YN: no products of lower energy found

PdO + Cr2O3: no products of lower energy found

Co2S3 + BeS: no products of lower energy found

BeBr2 + Bi: no products of lower energy found

2 SbI3 + 5 Ni = 3 NiI2 + 2 NiSb
Formation energies (kcal/mol): SbI3 -30; Ni 0; NiI2 -23; NiSb -16.
ΔE = 3×(-23) + 2×(-16) − 2×(-30) − 5×(0) = -41 ± 6 kcal/mol


CaS + Ag2S: no products of lower energy found

PdCl2 + GdCl3: no products of lower energy found


## Solid-state reactions, energies at 0 K

3 CaS + 2 NdF3 -> 3 CaF2 + Nd2S3   -0.44 ± 0.3 eV
2 KF + MgBr2 -> 2 KBr + MgF2   -2.62 ± 0.05 eV


## CaSO4 polymorphs (±7 meV/atom)

A) P2_1/c, 70.2 Å³ per formula unit, energy above the lowest 11 meV/atom; a = 6.340 Å, b = 6.857 Å, c = 8.046 Å, β = 126.6 °
   Ca (0.816, 0.656, 0.220): 9 O at 2.41–2.82 Å
   S (0.310, 0.662, 0.196): 4 O at 1.46–1.49 Å
   O (0.578, 0.710, 0.375): 1 S at 1.46 Å, 2 Ca at 2.42–2.49 Å
   O (0.332, 0.601, 0.032): 1 S at 1.47 Å, 2 Ca at 2.41–2.52 Å
   O (0.195, 0.990, 0.748): 1 S at 1.47 Å, 2 Ca at 2.45–2.48 Å
   O (0.130, 0.668, 0.620): 1 S at 1.49 Å, 3 Ca at 2.48–2.82 Å
B) P6_422, 87.3 Å³ per formula unit, energy above the lowest 18 meV/atom; a = 6.951 Å, c = 6.263 Å
   Ca (0.500, 0.000, 0.500): 8 O at 2.37–2.54 Å
   S (0.000, 0.500, 0.333): 4 O at 1.47 Å
   O (0.689, 0.553, 0.808): 1 S at 1.47 Å, 2 Ca at 2.37–2.54 Å
C) Cmcm, 75.2 Å³ per formula unit, energy above the lowest 0 meV/atom; a = 6.965 Å, b = 6.185 Å, c = 6.979 Å
   Ca (0.000, 0.350, 0.750): 8 O at 2.34–2.53 Å
   S (0.000, 0.846, 0.750): 4 O at 1.47 Å
   O (0.670, 0.487, 0.750): 1 S at 1.47 Å, 2 Ca at 2.45–2.53 Å
   O (0.000, 0.296, 0.081): 1 S at 1.47 Å, 2 Ca at 2.34–2.49 Å


## Median bond lengths in relaxed crystals

Ca(II)–S: neighbours 8; average length, median 3.00 Å; average length, middle 80% 2.92–3.04 Å; crystals 7; example CaLa2S4. Sr(II)–S: neighbours 8; average length, median 3.10 Å; average length, middle 80% 3.05–3.15 Å; crystals 11; example SrGa2S4. Ba(II)–S: neighbours 8; average length, median 3.28 Å; average length, middle 80% 3.11–3.34 Å; crystals 13; example Ag8BaS5.


## Ca3SiO5 polymorphs (±6 kJ/mol)

A) P-1, 119.5 Å³ per formula unit, energy above the lowest 0.0 kJ/mol
   Ca: 6 to 7 O at 2.26–3.11 Å
   Si: 4 O at 1.62–1.67 Å
   O: 3 to 6 Ca at 2.26–3.11 Å, 0 to 1 Si at 1.62–1.67 Å
B) P6_3mc, 121.8 Å³ per formula unit, energy above the lowest 14.6 kJ/mol
   Ca: 6 O at 2.30–2.49 Å
   Si: 4 O at 1.63–1.65 Å
   O: 0 to 1 Si at 1.63–1.65 Å, 3 to 6 Ca at 2.30–2.49 Å
C) R3m, 120.4 Å³ per formula unit, energy above the lowest 39.1 kJ/mol
   Ca: 6 to 7 O at 2.27–2.66 Å
   Si: 4 O at 1.60–1.66 Å
   O: 0 to 1 Si at 1.60–1.66 Å, 3 to 6 Ca at 2.27–2.66 Å


## Ca3SiO polymorphs (±3 kJ/mol)

a) Imma, 103.4 Å³ per formula unit, energy above the lowest 0.1 kJ/mol; a = 6.628 Å, b = 9.374 Å, c = 6.654 Å
   Ca (0.500, 0.750, 0.960): 2 O at 2.36 Å, 4 Si at 3.07–3.59 Å
   Ca (0.750, 0.521, 0.250): 2 O at 2.36 Å, 4 Si at 3.18–3.46 Å
   Si (0.000, 0.750, 0.001): 12 Ca at 3.07–3.59 Å
   O (0.000, 0.500, 0.500): 6 Ca at 2.36 Å

b) Pnma, 103.4 Å³ per formula unit, energy above the lowest 0.0 kJ/mol; a = 6.631 Å, b = 9.386 Å, c = 6.647 Å
   Ca (0.732, 0.982, 0.268): 2 O at 2.36 Å, 3 Si at 3.10–3.31 Å
   Ca (0.002, 0.750, 0.536): 2 O at 2.36 Å, 4 Si at 3.09–3.56 Å
   Si (0.492, 0.750, 0.499): 10 Ca at 3.09–3.56 Å
   O (0.500, 0.500, 0.000): 6 Ca at 2.36 Å


## Relaxed crystal structures (±0.7 kcal/mol per atom)

Ca2SiO4
Space group Pnma (No. 62), 28 atoms in the conventional cell
Cell: a = 11.194 Å, b = 6.728 Å, c = 5.061 Å
Ca ×4 at 0.2194 0.7500 0.4903; neighbours 6 O at 2.29–2.43 Å
Ca ×4 at 0.5000 0.5000 0.5000; neighbours 6 O at 2.30–2.38 Å
Si ×4 at 0.4038 0.7500 0.9274; neighbours 4 O at 1.62–1.65 Å
O ×8 at 0.6620 0.4447 0.2032; neighbours 1 Si at 1.64 Å, 3 Ca at 2.37–2.43 Å
O ×4 at 0.5391 0.7500 0.7974; neighbours 1 Si at 1.65 Å, 3 Ca at 2.29 Å
O ×4 at 0.9071 0.7500 0.2522; neighbours 1 Si at 1.62 Å, 3 Ca at 2.35–2.43 Å
Volume 95.3 Å³ per formula unit, formation energy -557 kcal/mol

Ca3Sn2Si4O14
Space group C2/c (No. 15), 92 atoms in the conventional cell
Cell: a = 16.153 Å, b = 7.416 Å, c = 11.362 Å, β = 119.94 °
Ca ×8 at 0.2640 0.5156 0.9931; neighbours 7 O at 2.23–2.86 Å
Ca ×4 at 0.0000 0.6797 0.7500; neighbours 6 O at 2.45–2.73 Å
Si ×8 at 0.1951 0.2655 0.7081; neighbours 4 O at 1.58–1.68 Å
Si ×8 at 0.6256 0.8874 0.0799; neighbours 4 O at 1.59–1.70 Å
Sn ×4 at 0.0000 0.1938 0.7500; neighbours 4 O at 2.10–2.47 Å
Sn ×4 at 0.0000 0.0000 0.0000; neighbours 6 O at 2.01–2.07 Å
O ×8 at 0.9506 0.2525 0.4169; neighbours 1 Si at 1.60 Å, 1 Sn at 2.07 Å, 1 Ca at 2.45 Å
O ×8 at 0.0700 0.0093 0.3958; neighbours 2 Sn at 2.01–2.10 Å, 2 Ca at 2.33–2.73 Å
O ×8 at 0.8955 0.5150 0.0566; neighbours 1 Si at 1.59 Å, 2 Ca at 2.36–2.46 Å
O ×8 at 0.8874 0.8840 0.3299; neighbours 1 Si at 1.62 Å, 2 Sn at 2.07–2.47 Å
O ×8 at 0.2285 0.7279 0.6264; neighbours 2 Si at 1.68–1.70 Å, 2 Ca at 2.56–2.60 Å
O ×8 at 0.8480 0.5326 0.2950; neighbours 2 Si at 1.64–1.66 Å, 1 Ca at 2.86 Å
O ×8 at 0.2494 0.7638 0.8734; neighbours 1 Si at 1.58 Å, 2 Ca at 2.23–2.31 Å
Volume 294.9 Å³ per formula unit, formation energy -1568 kcal/mol